Relaxed crystal structure (calculated, ±0.03 eV/atom)

### C2PN3S2
Space group P2_1/c (No. 14), 192 atoms in the conventional cell
Cell: a = 7.863 Å, b = 33.403 Å, c = 13.486 Å, β = 101.04 °
P ×4 at 0.3909 0.2771 0.0294; neighbours 4 N at 1.58–1.65 Å
P ×4 at 0.4772 0.9651 0.2196; neighbours 4 N at 1.58–1.65 Å
P ×4 at 0.2663 0.2900 0.6115; neighbours 4 N at 1.58–1.66 Å
P ×4 at 0.6579 0.7775 0.2753; neighbours 4 N at 1.58–1.67 Å
P ×4 at 0.3449 0.0262 0.3196; neighbours 4 N at 1.58–1.64 Å
P ×4 at 0.4200 0.0393 0.1306; neighbours 4 N at 1.58–1.65 Å
C ×4 at 0.2819 0.8973 0.1880; neighbours 1 N at 1.21 Å, 1 S at 1.56 Å
C ×4 at 0.6761 0.2619 0.3059; neighbours 1 N at 1.21 Å, 1 S at 1.56 Å
C ×4 at 0.5263 0.5751 0.0206; neighbours 1 N at 1.21 Å, 1 S at 1.56 Å
C ×4 at 0.0019 0.4664 0.8488; neighbours 1 N at 1.19 Å, 1 S at 1.57 Å
C ×4 at 0.7159 0.4236 0.6026; neighbours 1 N at 1.21 Å, 1 S at 1.56 Å
C ×4 at 0.1610 0.0356 0.9613; neighbours 1 N at 1.20 Å, 1 S at 1.56 Å
C ×4 at 0.2093 0.0644 0.6800; neighbours 1 N at 1.20 Å, 1 S at 1.56 Å
C ×4 at 0.7260 0.8348 0.1554; neighbours 1 N at 1.21 Å, 1 S at 1.55 Å
C ×4 at 0.9282 0.1898 0.0559; neighbours 1 N at 1.21 Å, 1 S at 1.56 Å
C ×4 at 0.7285 0.2965 0.0297; neighbours 1 N at 1.20 Å, 1 S at 1.56 Å
C ×4 at 0.5053 0.6597 0.2798; neighbours 1 N at 1.21 Å, 1 S at 1.56 Å
C ×4 at 0.2051 0.3281 0.8876; neighbours 1 N at 1.20 Å, 1 S at 1.56 Å
S ×4 at 0.4870 0.8889 0.4463; neighbours 1 C at 1.56 Å
S ×4 at 0.1888 0.9572 0.6399; neighbours 1 C at 1.57 Å
S ×4 at 0.9082 0.0859 0.0980; neighbours 1 C at 1.56 Å
S ×4 at 0.9792 0.5232 0.6318; neighbours 1 C at 1.56 Å
S ×4 at 0.8703 0.2510 0.3105; neighbours 1 C at 1.56 Å
S ×4 at 0.3152 0.1292 0.9177; neighbours 1 C at 1.55 Å
S ×4 at 0.9158 0.1861 0.5585; neighbours 1 C at 1.56 Å
S ×4 at 0.3619 0.6446 0.1918; neighbours 1 C at 1.56 Å
S ×4 at 0.2727 0.6895 0.4572; neighbours 1 C at 1.56 Å
S ×4 at 0.1105 0.3636 0.8249; neighbours 1 C at 1.56 Å
S ×4 at 0.0440 0.4231 0.1027; neighbours 1 C at 1.56 Å
S ×4 at 0.8264 0.3596 0.2966; neighbours 1 C at 1.56 Å
N ×4 at 0.5122 0.0051 0.8700; neighbours 2 P at 1.58 Å
N ×4 at 0.2653 0.4522 0.5316; neighbours 1 C at 1.20 Å, 1 P at 1.65 Å
N ×4 at 0.9168 0.6879 0.4379; neighbours 1 C at 1.21 Å, 1 P at 1.64 Å
N ×4 at 0.4069 0.9816 0.3139; neighbours 2 P at 1.58 Å
N ×4 at 0.2737 0.2008 0.4310; neighbours 1 C at 1.20 Å, 1 P at 1.64 Å
N ×4 at 0.3317 0.0554 0.7440; neighbours 1 C at 1.20 Å, 1 P at 1.64 Å
N ×4 at 0.6470 0.5547 0.2727; neighbours 2 P at 1.58 Å
N ×4 at 0.4727 0.7708 0.1934; neighbours 1 C at 1.21 Å, 1 P at 1.67 Å
N ×4 at 0.3435 0.2688 0.5249; neighbours 2 P at 1.58 Å
N ×4 at 0.2423 0.2363 0.2054; neighbours 2 P at 1.58 Å
N ×4 at 0.7670 0.6934 0.7119; neighbours 1 C at 1.21 Å, 1 P at 1.64 Å
N ×4 at 0.4504 0.4539 0.9253; neighbours 1 C at 1.21 Å, 1 P at 1.64 Å
N ×4 at 0.3855 0.3300 0.6491; neighbours 1 C at 1.21 Å, 1 P at 1.66 Å
N ×4 at 0.6209 0.8011 0.3710; neighbours 2 P at 1.58 Å
N ×4 at 0.6355 0.0741 0.8295; neighbours 1 C at 1.21 Å, 1 P at 1.65 Å
N ×4 at 0.4136 0.7823 0.4968; neighbours 1 C at 1.20 Å, 1 P at 1.65 Å
N ×4 at 0.1466 0.4748 0.8418; neighbours 1 C at 1.19 Å, 1 P at 1.64 Å
N ×4 at 0.5649 0.0712 0.1047; neighbours 1 C at 1.21 Å, 1 P at 1.65 Å
Volume 144.9 Å³ per formula unit, formation energy 0.166 eV/atom